## Polymorphs of Li2CrO3 (computed, from a machine-learned potential, ±7 meV/atom)

a) C2/c, 58.8 Å³ per formula unit, energy above the lowest 0 meV/atom; a = 8.915 Å, b = 5.718 Å, c = 5.248 Å, β = 118.5 °
   Li: 5 O at 1.96–2.15 Å
   Cr: 5 O at 1.73–1.98 Å
   O: 1 to 2 Cr at 1.73–1.98 Å, 3 to 4 Li at 1.96–2.15 Å
b) Cmc2_1, 63.0 Å³ per formula unit, energy above the lowest 79 meV/atom; a = 9.423 Å, b = 5.520 Å, c = 4.844 Å
   Li: 4 O at 1.94–2.03 Å
   Cr: 4 O at 1.72–1.85 Å
   O: 1 to 2 Cr at 1.72–1.85 Å, 2 to 3 Li at 1.94–2.03 Å
c) C2/c, 49.5 Å³ per formula unit, energy above the lowest 11 meV/atom; a = 4.980 Å, b = 8.448 Å, c = 9.544 Å, β = 99.2 °
   Li: 6 O at 1.98–2.17 Å
   Cr: 6 O at 1.84–1.97 Å
   O: 2 Cr at 1.84–1.97 Å, 4 Li at 1.98–2.17 Å
d) P2_1/c, 49.2 Å³ per formula unit, energy above the lowest 87 meV/atom; a = 4.845 Å, b = 4.876 Å, c = 9.527 Å, β = 119.1 °
   Li: 6 O at 2.03–2.19 Å
   Cr: 6 O at 1.82–1.98 Å
   O: 2 Cr at 1.82–1.98 Å, 4 Li at 2.03–2.19 Å
e) P1, 49.7 Å³ per formula unit, energy above the lowest 22 meV/atom; a = 2.855 Å, b = 7.493 Å, c = 9.572 Å, α = 91.9 °, β = 98.4 °, γ = 100.6 °
   Li: 6 O at 2.02–2.22 Å
   Cr: 6 O at 1.75–2.04 Å
   O: 1 to 3 Cr at 1.75–2.04 Å, 3 to 5 Li at 2.02–2.22 Å
f) C2/m, 49.5 Å³ per formula unit, energy above the lowest 9 meV/atom; a = 4.989 Å, b = 8.446 Å, c = 5.022 Å, β = 110.5 °
   Li: 6 O at 2.03–2.16 Å
   Cr: 6 O at 1.84–1.96 Å
   O: 2 Cr at 1.84–1.96 Å, 4 Li at 2.03–2.16 Å
g) Cc, 48.9 Å³ per formula unit, energy above the lowest 35 meV/atom; a = 5.074 Å, b = 8.453 Å, c = 4.895 Å, β = 111.4 °
   Li: 6 O at 1.95–2.37 Å
   Cr: 6 O at 1.82–2.05 Å
   O: 2 Cr at 1.82–2.05 Å, 4 Li at 1.95–2.37 Å
h) C2, 48.8 Å³ per formula unit, energy above the lowest 46 meV/atom; a = 9.141 Å, b = 3.940 Å, c = 2.831 Å, β = 106.7 °
   Li: 6 O at 1.96–2.11 Å
   Cr: 6 O at 1.76–2.18 Å
   O: 2 Cr at 1.76–2.18 Å, 4 Li at 1.96–2.11 Å